## Crystal structures of MgMn2O4 (computed, machine-learned potential, ±5 kJ/mol)

1) I4_1/amd, 75.2 Å³ per formula unit, relative energy 0.0 kJ/mol
   Mg: 4 O at 1.97 Å
   Mn: 6 O at 1.93–2.26 Å
   O: 3 Mn at 1.93–2.26 Å, 1 Mg at 1.97 Å

2) P2_1/m, 75.5 Å³ per formula unit, relative energy 78.6 kJ/mol
   Mg: 6 O at 2.04–2.25 Å
   Mn: 6 O at 1.88–2.44 Å, 0 to 2 Mn at 2.76 Å
   O: 3 Mn at 1.88–2.44 Å, 1 to 2 Mg at 2.04–2.25 Å

3) P1, 74.1 Å³ per formula unit, relative energy 15.9 kJ/mol
   Mg: 4 to 6 O at 1.96–2.08 Å
   Mn: 4 to 6 O at 1.85–2.25 Å
   O: 2 to 4 Mn at 1.85–2.25 Å, 0 to 2 Mg at 1.96–2.08 Å

4) P2_1, 68.7 Å³ per formula unit, relative energy 31.2 kJ/mol
   Mg: 6 O at 2.02–2.30 Å
   Mn: 6 O at 1.89–2.48 Å
   O: 2 to 4 Mn at 1.89–2.48 Å, 1 to 2 Mg at 2.02–2.30 Å

## Crystal structures of MgMn2O5

1) Cmcm, 96.6 Å³ per formula unit, energy above the lowest 0.0 kJ/mol
   Mg: 6 O at 1.96–2.32 Å
   Mn: 5 O at 1.67–1.95 Å
   O: 2 Mn at 1.88 Å, 2 Mg at 2.07 Å
   O: 3 Mn at 1.89–1.95 Å, 1 Mg at 2.32 Å
   O: 1 Mn at 1.67 Å, 1 Mg at 1.96 Å
2) Pmmn, 87.2 Å³ per formula unit, energy above the lowest 0.7 kJ/mol
   Mg: 8 O at 2.22–2.49 Å
   Mn: 5 O at 1.71–1.97 Å
   O: 2 Mn at 1.83 Å, 2 Mg at 2.22 Å
   O: 3 Mn at 1.84–1.97 Å, 1 Mg at 2.49 Å
   O: 1 Mn at 1.71 Å, 2 Mg at 2.32 Å

## Crystal structures of MgMn2P2O8 (±2 kcal/mol)

a) P1, 162.1 Å³ per formula unit, relative energy 1.5 kcal/mol; a = 4.880 Å, b = 4.978 Å, c = 7.639 Å, α = 92.9 °, β = 96.0 °, γ = 117.9 °
   Mg: 5 O at 1.94–2.13 Å
   Mn: 5 O at 2.03–2.27 Å
   P: 4 O at 1.51–1.55 Å
   O: 1 P at 1.51–1.55 Å, 0 to 2 Mn at 2.03–2.27 Å, 0 to 1 Mg at 1.94–2.13 Å
b) P-1, 154.6 Å³ per formula unit, relative energy 0.0 kcal/mol; a = 4.742 Å, b = 5.498 Å, c = 6.307 Å, α = 89.7 °, β = 83.9 °, γ = 71.1 °
   Mg: 6 O at 1.98–2.27 Å
   Mn: 5 O at 2.09–2.22 Å
   P: 4 O at 1.53 Å
   O: 1 P at 1.53 Å, 0 to 1 Mg at 1.98–2.27 Å, 1 to 2 Mn at 2.09–2.22 Å
c) C2/c, 148.9 Å³ per formula unit, relative energy 0.7 kcal/mol; a = 15.852 Å, b = 4.899 Å, c = 17.023 Å, β = 115.7 °
   Mg: 5 O at 2.07–2.16 Å
   Mn: 4 to 6 O at 1.99–2.66 Å
   P: 4 O at 1.52–1.56 Å
   O: 1 P at 1.52–1.56 Å, 0 to 2 Mg at 2.07–2.16 Å, 0 to 2 Mn at 1.99–2.66 Å